## Crystal structure (computed, from a machine-learned potential, ±0.04 eV per atom)

MgZr3U7O20
Space group Pm (No. 6), 31 atoms in the conventional cell
Cell: a = 6.696 Å, b = 3.777 Å, c = 16.810 Å, β = 99.22 °
Mg ×1 at 0.0845 0.5000 0.9000; neighbours 5 O at 1.91–2.13 Å
Zr ×1 at 0.8484 0.0000 0.7655; neighbours 7 O at 2.07–2.35 Å
Zr ×1 at 0.4093 0.0000 0.4017; neighbours 8 O at 2.20–2.31 Å
Zr ×1 at 0.4642 0.5000 0.0305; neighbours 6 O at 2.00–2.22 Å
U ×1 at 0.3992 0.5000 0.7797; neighbours 6 O at 2.23–2.34 Å
U ×1 at 0.6459 0.5000 0.5855; neighbours 8 O at 2.31–2.47 Å
U ×1 at 0.9053 0.5000 0.3992; neighbours 8 O at 2.28–2.46 Å
U ×1 at 0.1481 0.0000 0.5822; neighbours 7 O at 2.29–2.39 Å
U ×1 at 0.6608 0.0000 0.2152; neighbours 8 O at 2.34–2.54 Å
U ×1 at 0.1740 0.5000 0.2202; neighbours 8 O at 2.25–3.20 Å
U ×1 at 0.9145 0.0000 0.0244; neighbours 7 O at 2.20–2.51 Å
O ×1 at 0.9731 0.0000 0.8932; neighbours 2 Mg at 2.03 Å, 1 Zr at 2.18 Å, 1 U at 2.30 Å
O ×1 at 0.7503 0.5000 0.9953; neighbours 1 Zr at 2.09 Å, 2 U at 2.20 Å
O ×1 at 0.9510 0.5000 0.5368; neighbours 4 U at 2.28–2.36 Å
O ×1 at 0.8492 0.0000 0.6411; neighbours 1 Zr at 2.09 Å, 3 U at 2.37–2.43 Å
O ×1 at 0.5743 0.0000 0.8070; neighbours 1 Zr at 2.07 Å, 2 U at 2.23 Å
O ×1 at 0.3733 0.5000 0.9114; neighbours 1 Mg at 1.91 Å, 1 Zr at 2.00 Å, 1 U at 2.25 Å
O ×1 at 0.6975 0.5000 0.7256; neighbours 2 Zr at 2.20 Å, 2 U at 2.32 Å
O ×1 at 0.7131 0.0000 0.3584; neighbours 1 Zr at 2.27 Å, 3 U at 2.33–2.38 Å
O ×1 at 0.3224 0.5000 0.6388; neighbours 4 U at 2.34–2.47 Å
O ×1 at 0.8528 0.5000 0.2595; neighbours 4 U at 2.32–2.35 Å
O ×1 at 0.4691 0.0000 0.5369; neighbours 1 Zr at 2.24 Å, 3 U at 2.31–2.39 Å
O ×1 at 0.5708 0.5000 0.4424; neighbours 2 Zr at 2.23 Å, 2 U at 2.38–2.46 Å
O ×1 at 0.0593 0.5000 0.7805; neighbours 1 Mg at 1.99 Å, 1 U at 2.28 Å, 2 Zr at 2.35 Å
O ×1 at 0.2271 0.5000 0.3559; neighbours 2 U at 2.25–2.38 Å, 2 Zr at 2.31 Å
O ×1 at 0.4702 0.5000 0.1629; neighbours 1 Zr at 2.22 Å, 3 U at 2.34–2.37 Å
O ×1 at 0.3569 0.0000 0.2694; neighbours 1 Zr at 2.20 Å, 3 U at 2.33–2.36 Å
O ×1 at 0.1095 0.0000 0.4446; neighbours 1 Zr at 2.24 Å, 3 U at 2.29–2.38 Å
O ×1 at 0.5675 0.0000 0.0634; neighbours 2 Zr at 2.06 Å, 2 U at 2.51–2.53 Å
O ×1 at 0.9901 0.0000 0.1586; neighbours 4 U at 2.23–2.54 Å
O ×1 at 0.1446 0.5000 0.0285; neighbours 1 Mg at 2.13 Å, 1 Zr at 2.13 Å, 3 U at 2.43–3.20 Å
Volume 419.6 Å³ per formula unit, formation energy -109.96 eV per formula unit